# Crystal structures (calculated, ±0.7 kcal/mol per atom)

Li5CoOF5
Space group P3m1 (No. 156), 12 atoms in the conventional cell
Cell: a = 3.156 Å, c = 14.432 Å
Li ×1 at 0.0000 0.0000 0.0096
Li ×1 at 0.0000 0.0000 0.6599
Li ×1 at 0.0000 0.0000 0.3352
Li ×1 at 0.3333 0.6667 0.4975
Li ×1 at 0.3333 0.6667 0.1727
Co ×1 at 0.3333 0.6667 0.8396
O ×1 at 0.0000 0.0000 0.8746
F ×1 at 0.0000 0.0000 0.5324
F ×1 at 0.0000 0.0000 0.2075
F ×1 at 0.3333 0.6667 0.6929
F ×1 at 0.3333 0.6667 0.0450
F ×1 at 0.3333 0.6667 0.3700
Volume 124.5 Å³ per formula unit, formation energy -779 kcal/mol

LiCo6O2F10
Space group P1 (No. 1), 19 atoms in the conventional cell
Cell: a = 4.719 Å, b = 4.729 Å, c = 9.511 Å, α = 90.15 °, β = 90.20 °, γ = 90.21 °
Li ×1 at 0.7732 0.7802 0.5049
Co ×1 at 0.0430 0.0418 0.0029
Co ×1 at 0.9659 0.9637 0.3113
Co ×1 at 0.0203 0.0190 0.6823
Co ×1 at 0.5081 0.5065 0.1595
Co ×1 at 0.5155 0.5144 0.8482
Co ×1 at 0.4423 0.4422 0.4778
O ×1 at 0.6617 0.6613 0.3306
O ×1 at 0.3363 0.3349 0.0139
F ×1 at 0.8056 0.2021 0.1607
F ×1 at 0.8300 0.2253 0.8371
F ×1 at 0.7871 0.1668 0.5029
F ×1 at 0.7289 0.7281 0.0074
F ×1 at 0.7105 0.7108 0.6807
F ×1 at 0.3146 0.3127 0.6648
F ×1 at 0.2675 0.2645 0.3143
F ×1 at 0.2032 0.8035 0.1604
F ×1 at 0.2261 0.8285 0.8373
F ×1 at 0.1656 0.7857 0.5030
Volume 212.2 Å³ per formula unit, formation energy -890 kcal/mol

Li7CoO4F2
Space group P1 (No. 1), 28 atoms in the conventional cell
Cell: a = 5.159 Å, b = 5.676 Å, c = 10.197 Å, α = 75.53 °, β = 89.13 °, γ = 66.93 °
Li ×1 at 0.9361 0.7225 0.2183
Li ×1 at 0.5266 0.5907 0.7586
Li ×1 at 0.4717 0.6263 0.3922
Li ×1 at 0.0333 0.2004 0.1629
Li ×1 at 0.9702 0.3744 0.4472
Li ×1 at 0.5157 0.1727 0.0255
Li ×1 at 0.0654 0.9456 0.6796
Li ×1 at 0.5492 0.6750 0.0315
Li ×1 at 0.0031 0.9026 0.4295
Li ×1 at 0.0454 0.5916 0.9209
Li ×1 at 0.5118 0.3524 0.6020
Li ×1 at 0.5215 0.2118 0.2904
Li ×1 at 0.9964 0.4051 0.6947
Li ×1 at 0.5335 0.9952 0.7969
Co ×1 at 0.9994 0.0370 0.9251
Co ×1 at 0.5113 0.9654 0.5150
O ×1 at 0.7306 0.7744 0.4002
O ×1 at 0.7450 0.2327 0.7694
O ×1 at 0.8046 0.8431 0.0243
O ×1 at 0.3376 0.7329 0.5633
O ×1 at 0.3059 0.7687 0.8749
O ×1 at 0.6829 0.2122 0.4577
O ×1 at 0.1530 0.2302 0.9847
O ×1 at 0.2628 0.1843 0.6100
F ×1 at 0.1293 0.3579 0.2805
F ×1 at 0.6370 0.3331 0.1327
F ×1 at 0.8381 0.7093 0.7477
F ×1 at 0.1825 0.8523 0.2640
Volume 132.4 Å³ per formula unit, formation energy -710 kcal/mol

Li3Co3OF7
Space group Cm (No. 8), 28 atoms in the conventional cell
Cell: a = 10.176 Å, b = 6.027 Å, c = 5.925 Å, β = 124.78 °
Li ×2 at 0.1135 0.5000 0.3479
Li ×2 at 0.5044 0.5000 0.9986
Li ×2 at 0.1262 0.5000 0.8814
Co ×2 at 0.7565 0.5000 0.7843
Co ×4 at 0.8720 0.2544 0.3605
O ×2 at 0.8834 0.5000 0.1651
F ×2 at 0.3665 0.5000 0.1198
F ×2 at 0.3727 0.5000 0.5927
F ×2 at 0.8844 0.5000 0.6299
F ×4 at 0.1192 0.2640 0.6245
F ×4 at 0.1300 0.2668 0.1301
Volume 149.2 Å³ per formula unit, formation energy -802 kcal/mol

Li6Co2OF11
Space group P1 (No. 1), 20 atoms in the conventional cell
Cell: a = 4.810 Å, b = 5.701 Å, c = 8.637 Å, α = 89.92 °, β = 87.37 °, γ = 68.75 °
Li ×1 at 0.9783 0.2121 0.9629
Li ×1 at 0.3676 0.7852 0.5623
Li ×1 at 0.4800 0.9835 0.1886
Li ×1 at 0.0234 0.3937 0.6521
Li ×1 at 0.5630 0.1594 0.4555
Li ×1 at 0.5931 0.9528 0.7929
Co ×1 at 0.9563 0.5427 0.3410
Co ×1 at 0.2877 0.6627 0.9386
O ×1 at 0.0578 0.7158 0.1475
F ×1 at 0.9000 0.9875 0.1672
F ×1 at 0.5429 0.6390 0.7528
F ×1 at 0.5666 0.8101 0.3678
F ×1 at 0.8162 0.3255 0.4790
F ×1 at 0.3888 0.9591 0.9921
F ×1 at 0.0857 0.6509 0.5335
F ×1 at 0.6142 0.4468 0.0352
F ×1 at 0.1274 0.4328 0.8651
F ×1 at 0.3754 0.1004 0.6288
F ×1 at 0.3245 0.2781 0.2849
F ×1 at 0.9593 0.9349 0.8517
Volume 220.5 Å³ per formula unit, formation energy -1158 kcal/mol

LiCo2OF3
Space group P-3m1 (No. 164), 14 atoms in the conventional cell
Cell: a = 5.923 Å, c = 5.024 Å
Li ×2 at 0.3333 0.6667 0.5313
Co ×3 at 0.5000 0.5000 0.0000
Co ×1 at 0.0000 0.0000 0.5000
O ×2 at 0.3333 0.6667 0.1713
F ×6 at 0.1708 0.8292 0.7214
Volume 76.3 Å³ per formula unit, formation energy -350 kcal/mol
Same arrangement of atoms: LiNi2OF3

Li4Co3O2F6
Space group P-1 (No. 2), 15 atoms in the conventional cell
Cell: a = 5.137 Å, b = 5.170 Å, c = 5.869 Å, α = 71.24 °, β = 88.08 °, γ = 79.73 °
Li ×2 at 0.7318 0.9807 0.6285
Li ×2 at 0.2252 0.9890 0.8549
Co ×1 at 0.0000 0.5000 0.5000
Co ×2 at 0.4938 0.4908 0.7367
O ×2 at 0.3553 0.2673 0.5601
F ×2 at 0.8613 0.2067 0.8093
F ×2 at 0.1264 0.7635 0.6715
F ×2 at 0.5827 0.7472 0.9248
Volume 145.2 Å³ per formula unit, formation energy -832 kcal/mol

Li3CoO2F2
Space group P2/c (No. 13), 16 atoms in the conventional cell
Cell: a = 4.917 Å, b = 5.661 Å, c = 4.874 Å, β = 109.51 °
Li ×2 at 0.0000 0.8854 0.2500
Li ×2 at 0.0000 0.3562 0.2500
Li ×2 at 0.5000 0.6345 0.2500
Co ×2 at 0.5000 0.1125 0.2500
O ×4 at 0.7240 0.1133 0.0009
F ×4 at 0.2531 0.3726 0.0117
Volume 63.9 Å³ per formula unit, formation energy -433 kcal/mol

---

# Polymorphs of LiCo2OF3 (±1.1 kcal/mol)

A) R3m, 75.9 Å³ per formula unit, energy above the lowest 0.0 kcal/mol
   Li: 3 to 6 F at 1.94–2.05 Å, 0 to 1 O at 1.91 Å
   Co: 1 to 2 O at 1.88–1.98 Å, 3 to 4 F at 1.98–2.15 Å
   O: 3 to 4 Co at 1.88–1.98 Å, 0 to 1 Li at 1.91 Å
   F: 2 to 3 Co at 1.98–2.15 Å, 1 to 2 Li at 1.94–2.05 Å
B) P-3m1, 76.3 Å³ per formula unit, energy above the lowest 3.5 kcal/mol
   Li: 1 O at 1.81 Å, 3 F at 1.92 Å
   Co: 0 to 2 O at 1.91 Å, 4 to 6 F at 2.08–2.19 Å
   O: 1 Li at 1.81 Å, 3 Co at 1.91 Å
   F: 1 Li at 1.92 Å, 3 Co at 2.08–2.19 Å
C) Imm2, 76.0 Å³ per formula unit, energy above the lowest 0.4 kcal/mol
   Li: 3 to 4 F at 1.83–1.98 Å, 0 to 1 O at 1.93 Å
   Co: 1 to 3 O at 1.92–2.11 Å, 3 to 5 F at 1.93–2.21 Å
   O: 3 to 5 Co at 1.92–2.11 Å, 0 to 1 Li at 1.93 Å
   F: 1 to 2 Li at 1.83–1.98 Å, 1 to 3 Co at 1.93–2.21 Å
D) Pnma, 77.5 Å³ per formula unit, energy above the lowest 5.1 kcal/mol
   Li: 1 O at 1.92 Å, 3 F at 1.97–2.01 Å
   Co: 1 to 2 O at 1.93–1.95 Å, 4 to 5 F at 2.05–2.17 Å
   O: 1 Li at 1.92 Å, 3 Co at 1.93–1.95 Å
   F: 1 Li at 1.97–2.01 Å, 3 Co at 2.05–2.17 Å

---

# Lowest-energy products of mixtures of solids, 0 K

2 CoF3 + 3 Sr ⟶ 2 Co + 3 SrF2
Formation energies (eV): CoF3 -8.161; Sr 0.000; Co 0.000; SrF2 -12.767.
ΔE = 2×(0.000) + 3×(-12.767) − 2×(-8.161) − 3×(0.000) ≈ -21.98 ± 0.2 eV

MgSe + ZrSe2: no products of lower energy found

Tb2Te3 + 2 Pr ⟶ Tb + 2 PrTe + TbTe
Formation energies (eV): Tb2Te3 -8.157; Pr 0.000; Tb 0.000; PrTe -3.395; TbTe -3.117.
ΔE = 1×(0.000) + 2×(-3.395) + 1×(-3.117) − 1×(-8.157) − 2×(0.000) ≈ -1.75 ± 0.3 eV

RuS2 + 2 Ca ⟶ Ru + 2 CaS
Formation energies (eV): RuS2 -2.100; Ca 0.000; Ru 0.000; CaS -4.925.
ΔE = 1×(0.000) + 2×(-4.925) − 1×(-2.100) − 2×(0.000) ≈ -7.75 ± 0.17 eV

MnI2 + ErI3: no products of lower energy found

ThCl4 + Fe: no products of lower energy found

EuF2 + SmF3: no products of lower energy found

P3N5 + 2 Zn3N2 ⟶ 3 Zn2PN3
Formation energies (eV): P3N5 -2.541; Zn3N2 -0.239; Zn2PN3 -3.234.
ΔE = 3×(-3.234) − 1×(-2.541) − 2×(-0.239) ≈ -6.68 ± 0.6 eV

NaBr + Nd: no products of lower energy found

Dy2Se3 + Nd2Se3: no products of lower energy found

---

CoF2 + TbF3: no products of lower energy found
3 NiTe + 2 Gd → 3 Ni + Gd2Te3   -626 ± 30 kJ/mol
BeI2 + NbI5: no products of lower energy found
DyN + Ge3N4: no products of lower energy found
BI3 + RhI3: no products of lower energy found
BeCl2 + NiCl2: no products of lower energy found

---

CoF3 + Ho -> Co + HoF3
Formation energies (kJ/mol): CoF3 -787; Ho 0; Co 0; HoF3 -1703.
ΔE = 1×(0) + 1×(-1703) − 1×(-787) − 1×(0) = -916 ± 10 kJ/mol

NdF3 + XeF4: no products of lower energy found

RhCl3 + 3 KCl -> K3RhCl6
Formation energies (kJ/mol): RhCl3 -309; KCl -437; K3RhCl6 -1647.
ΔE = 1×(-1647) − 1×(-309) − 3×(-437) = -27 ± 7 kJ/mol

WCl6 + 3 Sr -> W + 3 SrCl2
Formation energies (kJ/mol): WCl6 -613.0; Sr 0.0; W 0.0; SrCl2 -837.4.
ΔE = 1×(0.0) + 3×(-837.4) − 1×(-613.0) − 3×(0.0) ≈ -1899 ± 19 kJ/mol

---

# Polymorphs of Li4Co7O2F14 (±7 meV/atom)

1) Cm, 299.8 Å³ per formula unit, energy above the lowest 0 meV/atom
   Li: 4 F at 1.83–2.12 Å
   Co: 0 to 2 O at 1.86–1.99 Å, 3 to 6 F at 1.96–2.16 Å
   O: 4 Co at 1.86–1.99 Å
   F: 1 to 2 Li at 1.83–2.12 Å, 2 to 3 Co at 1.96–2.16 Å
2) C2/m, 303.7 Å³ per formula unit, energy above the lowest 16 meV/atom
   Li: 3 to 4 F at 1.87–1.99 Å, 0 to 1 O at 1.97 Å
   Co: 0 to 2 O at 1.95 Å, 4 to 6 F at 1.97–2.19 Å
   O: 3 Co at 1.95 Å, 1 Li at 1.97 Å
   F: 1 Li at 1.87–1.99 Å, 2 to 3 Co at 1.97–2.19 Å
3) P-1, 304.1 Å³ per formula unit, energy above the lowest 18 meV/atom
   Li: 3 to 4 F at 1.87–2.00 Å, 0 to 1 O at 1.94 Å
   Co: 4 to 6 F at 2.00–2.19 Å, 0 to 2 O at 1.94 Å
   O: 3 Co at 1.94 Å, 1 Li at 1.94 Å
   F: 1 Li at 1.87–2.00 Å, 2 to 3 Co at 2.00–2.19 Å
4) P1, 304.8 Å³ per formula unit, energy above the lowest 23 meV/atom
   Li: 0 to 1 O at 1.90 Å, 3 to 4 F at 1.87–2.08 Å
   Co: 4 to 6 F at 1.96–2.22 Å, 0 to 2 O at 1.91–1.97 Å
   O: 1 Li at 1.90 Å, 3 Co at 1.91–1.97 Å
   F: 1 Li at 1.87–2.08 Å, 2 to 3 Co at 1.96–2.22 Å
5) P-1, 300.7 Å³ per formula unit, energy above the lowest 2 meV/atom
   Li: 3 to 4 F at 1.80–1.96 Å, 0 to 1 O at 1.81 Å
   Co: 4 to 6 F at 1.99–2.23 Å, 0 to 2 O at 1.92–1.94 Å
   O: 1 Li at 1.81 Å, 3 Co at 1.92–1.94 Å
   F: 1 Li at 1.80–1.96 Å, 2 to 3 Co at 1.99–2.23 Å

---

# Polymorphs of LiCo3OF5 (±1.5 kcal/mol)

A) P1, 107.7 Å³ per formula unit, relative energy 0.0 kcal/mol
   Li: 4 F at 1.93–2.14 Å, 1 O at 2.09 Å
   Co: 1 O at 1.90–1.93 Å, 5 F at 2.01–2.20 Å
   O: 3 Co at 1.90–1.93 Å, 1 Li at 2.09 Å
   F: 0 to 1 Li at 1.93–2.14 Å, 3 Co at 2.01–2.20 Å

B) P1, 108.1 Å³ per formula unit, relative energy 3.5 kcal/mol
   Li: 5 F at 1.90–2.15 Å, 1 O at 1.98 Å
   Co: 1 O at 1.91–1.95 Å, 5 F at 2.00–2.29 Å
   O: 3 Co at 1.91–1.95 Å, 1 Li at 1.98 Å
   F: 3 Co at 2.00–2.29 Å, 1 Li at 1.90–2.15 Å

C) P1, 110.5 Å³ per formula unit, relative energy 2.5 kcal/mol
   Li: 1 O at 1.95–1.99 Å, 4 to 5 F at 1.95–2.33 Å
   Co: 0 to 2 O at 1.91–1.98 Å, 4 to 6 F at 1.97–2.29 Å
   O: 3 Co at 1.91–1.98 Å, 1 Li at 1.95–1.99 Å
   F: 0 to 1 Li at 1.95–2.33 Å, 3 Co at 1.97–2.29 Å

---

# Lowest-energy products of mixtures of solids, 0 K

3 CoF2 + 2 Ti = 3 Co + 2 TiF3
Formation energies (eV): CoF2 -6.98; Ti 0.00; Co 0.00; TiF3 -14.37.
ΔE = 3×(0.00) + 2×(-14.37) − 3×(-6.98) − 2×(0.00) = -7.80 ± 0.2 eV

HoI3 + Zn: no products of lower energy found

CsI + PbI2 = CsPbI3
Formation energies (eV): CsI -3.61; PbI2 -1.81; CsPbI3 -5.60.
ΔE = 1×(-5.60) − 1×(-3.61) − 1×(-1.81) = -0.18 ± 0.04 eV

3 HgO + 2 Eu = 3 Hg + Eu2O3
Formation energies (eV): HgO -0.93; Eu 0.00; Hg 0.00; Eu2O3 -17.28.
ΔE = 3×(0.00) + 1×(-17.28) − 3×(-0.93) − 2×(0.00) = -14.49 ± 0.16 eV

3 KF + RhF3 = K3RhF6
Formation energies (eV): KF -5.888; RhF3 -6.570; K3RhF6 -25.372.
ΔE = 1×(-25.372) − 3×(-5.888) − 1×(-6.570) ≈ -1.14 ± 0.07 eV

3 CCl4 + 4 Gd = 3 C + 4 GdCl3
Formation energies (eV): CCl4 -1.468; Gd 0.000; C 0.000; GdCl3 -10.527.
ΔE = 3×(0.000) + 4×(-10.527) − 3×(-1.468) − 4×(0.000) ≈ -37.70 ± 0.4 eV

CaI2 + TlI = TlCaI3
Formation energies (eV): CaI2 -5.57; TlI -1.28; TlCaI3 -6.87.
ΔE = 1×(-6.87) − 1×(-5.57) − 1×(-1.28) = -0.02 ± 0.04 eV

3 FeS + 2 Er = 3 Fe + Er2S3
Formation energies (eV): FeS -0.93; Er 0.00; Fe 0.00; Er2S3 -11.98.
ΔE = 3×(0.00) + 1×(-11.98) − 3×(-0.93) − 2×(0.00) = -9.19 ± 0.3 eV

---

4 CoF3 + 3 Th = 4 Co + 3 ThF4
Formation energies (kcal/mol): CoF3 -188; Th 0; Co 0; ThF4 -505.
ΔE = 4×(0) + 3×(-505) − 4×(-188) − 3×(0) = -763 ± 9 kcal/mol

YF3 + Tm: no products of lower energy found

Nd2S3 + Ce2S3: no products of lower energy found

CsI + TbI3: no products of lower energy found

CrF3 + Sc = Cr + ScF3
Formation energies (kcal/mol): CrF3 -274; Sc 0; Cr 0; ScF3 -395.
ΔE = 1×(0) + 1×(-395) − 1×(-274) − 1×(0) = -121 ± 2 kcal/mol

3 CeTe2 + 4 Sm = Ce + 2 CeTe + 4 SmTe
Formation energies (kcal/mol): CeTe2 -107; Sm 0; Ce 0; CeTe -79; SmTe -87.
ΔE = 1×(0) + 2×(-79) + 4×(-87) − 3×(-107) − 4×(0) = -185 ± 11 kcal/mol

---

3 CoF2 + 2 Ho ⟶ 3 Co + 2 HoF3
Formation energies (kcal/mol): CoF2 -160.877; Ho 0.000; Co 0.000; HoF3 -407.073.
ΔE = 3×(0.000) + 2×(-407.073) − 3×(-160.877) − 2×(0.000) ≈ -332 ± 5 kcal/mol

GeBr2 + 2 Ag ⟶ Ge + 2 AgBr
Formation energies (kcal/mol): GeBr2 -39.9; Ag 0.0; Ge 0.0; AgBr -22.4.
ΔE = 1×(0.0) + 2×(-22.4) − 1×(-39.9) − 2×(0.0) ≈ -5 ± 2 kcal/mol

Fe2O3 + 2 Al ⟶ 2 Fe + Al2O3
Formation energies (kcal/mol): Fe2O3 -198.4; Al 0.0; Fe 0.0; Al2O3 -402.7.
ΔE = 2×(0.0) + 1×(-402.7) − 1×(-198.4) − 2×(0.0) ≈ -204 ± 3 kcal/mol

EuBr2 + AcBr3: no products of lower energy found